## Median bond lengths in relaxed crystals (computed)

- Sb(V)–O: neighbours 6, average length, median 1.98 Å, average length, middle 80% 1.95–2.00 Å, crystals 172, example NaSbO3

---

## Mixtures of solids and their lowest-energy products at 0 K

Sb2O3 + Cu: no products of lower energy found
TcCl4 + PCl5: no products of lower energy found
BaTe + PuTe2: no products of lower energy found
HoI3 + Pd: no products of lower energy found
3 TcBr4 + 4 Gd → 3 Tc + 4 GdBr3   -27.11 ± 0.4 eV
TmN + AlN: no products of lower energy found

---

## Crystal structures of SbP2O7 (±7 meV/atom)

a) P-1, 131.2 Å³ per formula unit, energy above the lowest 46 meV/atom; a = 4.871 Å, b = 9.879 Å, c = 11.105 Å, α = 91.4 °, β = 94.2 °, γ = 99.8 °
   Sb: 5 to 6 O at 1.94–2.45 Å
   P: 4 O at 1.46–1.62 Å
   O: 1 to 2 P at 1.46–1.62 Å, 0 to 1 Sb at 1.94–2.45 Å

b) P1, 134.7 Å³ per formula unit, energy above the lowest 7 meV/atom; a = 4.796 Å, b = 6.999 Å, c = 8.454 Å, α = 92.0 °, β = 90.1 °, γ = 108.2 °
   Sb: 4 to 6 O at 1.91–2.22 Å
   P: 4 O at 1.46–1.62 Å
   O: 1 to 2 P at 1.46–1.62 Å, 0 to 1 Sb at 1.91–2.22 Å

c) P2_1/c, 129.8 Å³ per formula unit, energy above the lowest 2 meV/atom; a = 8.043 Å, b = 15.714 Å, c = 8.213 Å, β = 90.0 °
   Sb: 4 to 6 O at 1.91–2.30 Å
   P: 4 O at 1.47–1.62 Å
   O: 1 to 2 P at 1.47–1.62 Å, 0 to 1 Sb at 1.91–2.30 Å

d) Pna2_1, 128.2 Å³ per formula unit, energy above the lowest 0 meV/atom; a = 7.966 Å, b = 16.097 Å, c = 7.997 Å
   Sb: 5 to 6 O at 1.93–2.42 Å
   P: 4 O at 1.47–1.61 Å
   O: 1 to 2 P at 1.47–1.61 Å, 0 to 1 Sb at 1.93–2.42 Å

---

## Isostructural MSb3P6O24, M = V, Cr, Fe, Co and Cu, R3 (No. 146) (±3 kJ/mol per atom)

compound: VSb3P6O24, CrSb3P6O24, FeSb3P6O24, CoSb3P6O24, CuSb3P6O24
a (Å): 8.264, 8.238, 8.261, 8.245, 8.189
c (Å): 22.085, 22.045, 22.082, 22.077, 22.026
M–O distance (Å): 1.99, 1.95, 1.97, 1.96, 1.93
formation energy (kJ/mol): -7314, -7254, -7097, -6898, -6684